Crystal structures (calculated, ±0.07 eV/atom)

### Be25U2Ga
Space group Fm-3 (No. 202), 112 atoms in the conventional cell
Cell: a = 10.283 Å
U ×8 at 0.7500 0.2500 0.2500; neighbours 24 Be at 2.96–3.04 Å
Be ×48 at 0.5000 0.3890 0.3254; neighbours 10 Be at 2.13–2.28 Å, 2 U at 3.04 Å
Be ×48 at 0.5000 0.8171 0.3751; neighbours 8 Be at 2.18–2.35 Å, 1 Ga at 2.28 Å, 2 U at 2.96 Å
Be ×4 at 0.5000 0.5000 0.5000; neighbours 12 Be at 2.13 Å
Ga ×4 at 0.0000 0.5000 0.5000; neighbours 12 Be at 2.28 Å
Volume 271.8 Å³ per formula unit, formation energy -0.082 eV/atom

### CsMg6Sn
Space group P1 (No. 1), 8 atoms in the conventional cell
Cell: a = 3.276 Å, b = 8.078 Å, c = 9.344 Å, α = 115.32 °, β = 90.13 °, γ = 90.24 °
Cs ×1 at 0.4994 0.3131 0.5073; neighbours 2 Cs at 3.28 Å, 11 Mg at 3.61–4.51 Å, 2 Sn at 3.82 Å
Mg ×1 at 0.9968 0.5692 0.9260; neighbours 9 Mg at 3.05–3.28 Å, 2 Cs at 3.91–3.93 Å
Mg ×1 at 0.0029 0.1544 0.8114; neighbours 1 Sn at 2.98 Å, 8 Mg at 3.05–3.49 Å, 2 Cs at 3.93 Å
Mg ×1 at 0.0017 0.7808 0.4798; neighbours 9 Mg at 3.18–3.50 Å, 4 Cs at 4.22–4.51 Å
Mg ×1 at 0.5008 0.8429 0.2150; neighbours 2 Sn at 3.07 Å, 7 Mg at 3.07–3.28 Å, 1 Cs at 3.61 Å
Mg ×1 at 0.5010 0.4393 0.1583; neighbours 9 Mg at 3.07–3.50 Å, 2 Sn at 3.14 Å, 1 Cs at 3.81 Å
Mg ×1 at 0.4985 0.8166 0.8034; neighbours 2 Sn at 3.13 Å, 8 Mg at 3.15–3.35 Å, 1 Cs at 3.82 Å
Sn ×1 at 0.9989 0.0837 0.0989; neighbours 7 Mg at 2.98–3.15 Å, 2 Sn at 3.28 Å, 2 Cs at 3.82 Å
Volume 223.5 Å³ per formula unit, formation energy 0.056 eV/atom